Crystal structure (computed, ±0.7 kcal/mol per atom)

### OsO2
Space group P4_2/mnm (No. 136), 6 atoms in the conventional cell
Cell: a = 4.465 Å, c = 3.175 Å
Os ×2 at 0.0000 0.0000 0.0000; neighbours 6 O at 1.94–2.00 Å
O ×4 at 0.3079 0.3079 0.0000; neighbours 3 Os at 1.94–2.00 Å
Volume 31.6 Å³ per formula unit, formation energy −68 kcal/mol
Same arrangement of atoms: UO2, MnF2, PuO2, PtO2